# Polymorphs of Li2MnSi4O10 (calculated, machine-learned potential, ±7 meV/atom)

1) P2_1/c, 238.4 Å³ per formula unit, relative energy 21 meV/atom
   Li: 3 O at 1.87–1.98 Å
   Mn: 4 O at 1.99–2.17 Å
   Si: 4 O at 1.57–1.67 Å
   O: 1 to 2 Si at 1.57–1.67 Å, 0 to 2 Li at 1.87–1.98 Å, 0 to 1 Mn at 1.99–2.17 Å

2) P2_12_12_1, 221.0 Å³ per formula unit, relative energy 15 meV/atom
   Li: 3 to 4 O at 1.88–2.15 Å
   Mn: 4 O at 2.03–2.14 Å
   Si: 4 O at 1.58–1.66 Å
   O: 1 to 2 Si at 1.58–1.66 Å, 0 to 2 Li at 1.88–2.15 Å, 0 to 1 Mn at 2.03–2.14 Å

3) P-1, 197.5 Å³ per formula unit, relative energy 0 meV/atom
   Li: 4 O at 1.86–2.44 Å
   Mn: 5 O at 2.08–2.27 Å
   Si: 4 O at 1.57–1.65 Å
   O: 1 to 2 Si at 1.57–1.65 Å, 0 to 1 Li at 1.86–2.44 Å, 0 to 2 Mn at 2.08–2.27 Å

# Crystal structures (±0.05 eV per atom)

### Li3MnSiO5
Space group Pna2_1 (No. 33), 40 atoms in the conventional cell
Cell: a = 5.375 Å, b = 15.529 Å, c = 4.891 Å
Li ×4 at 0.1514 0.5909 0.9956
Li ×4 at 0.8338 0.9917 0.5013
Li ×4 at 0.8082 0.8015 0.5081
Mn ×4 at 0.6488 0.6952 0.0074
Si ×4 at 0.6724 0.0965 0.0036
O ×4 at 0.8168 0.7928 0.1010
O ×4 at 0.8884 0.3968 0.1051
O ×4 at 0.8165 0.0118 0.1048
O ×4 at 0.8291 0.1838 0.1052
O ×4 at 0.8202 0.6006 0.1632
Volume 102.1 Å³ per formula unit, formation energy -25.02 eV per formula unit

### Cs2KYI6
Space group Fm-3m (No. 225), 40 atoms in the conventional cell
Cell: a = 12.451 Å
Cs ×8 at 0.2500 0.2500 0.7500
K ×4 at 0.0000 0.0000 0.5000
Y ×4 at 0.5000 0.5000 0.0000
I ×24 at 0.7390 0.0000 0.5000
Volume 482.5 Å³ per formula unit, formation energy -17.03 eV per formula unit

### TlLa5Se8
Space group I-4 (No. 82), 28 atoms in the conventional cell
Cell: a = 9.097 Å, c = 9.009 Å
La ×8 at 0.8679 0.2520 0.6296
La ×2 at 0.0000 0.5000 0.2500
Tl ×2 at 0.5000 0.5000 0.5000
Se ×8 at 0.0758 0.8203 0.3097
Se ×8 at 0.3355 0.0789 0.0493
Volume 372.8 Å³ per formula unit, formation energy -29.58 eV per formula unit

### PrAu2In
Space group Fm-3m (No. 225), 16 atoms in the conventional cell
Cell: a = 7.013 Å
Pr ×4 at 0.5000 0.5000 0.5000
In ×4 at 0.0000 0.5000 0.5000
Au ×8 at 0.7500 0.2500 0.2500
Volume 86.2 Å³ per formula unit, formation energy -2.82 eV per formula unit

### EuAuIn2
Space group Cmcm (No. 63), 16 atoms in the conventional cell
Cell: a = 4.625 Å, b = 10.969 Å, c = 7.491 Å
Eu ×4 at 0.0000 0.4245 0.2500
In ×8 at 0.5000 0.3630 0.5522
Au ×4 at 0.5000 0.2109 0.2500
Volume 95.0 Å³ per formula unit, formation energy -2.53 eV per formula unit

### KMnO2
Space group I-4m2 (No. 119), 32 atoms in the conventional cell
Cell: a = 6.196 Å, c = 11.458 Å
K ×8 at 0.5000 0.2377 0.8996
Mn ×8 at 0.0000 0.2421 0.8349
O ×8 at 0.5000 0.6924 0.6570
O ×8 at 0.1980 0.5000 0.8505
Volume 55.0 Å³ per formula unit, formation energy -7.36 eV per formula unit

# Crystal structure (±0.03 eV per atom)

Li2Mn5Si12O30
Space group Cc (No. 9), 196 atoms in the conventional cell
Cell: a = 10.344 Å, b = 17.854 Å, c = 14.204 Å, β = 90.40 °
Li ×4 at 0.0000 0.6655 0.3398; neighbours 3 O at 1.95–1.97 Å
Li ×4 at 0.3975 0.5247 0.5093; neighbours 3 O at 2.02–2.09 Å
Mn ×4 at 0.2518 0.7448 0.4933; neighbours 4 O at 2.00–2.11 Å
Mn ×4 at 0.7625 0.2428 0.9935; neighbours 4 O at 2.01–2.11 Å
Mn ×4 at 0.0006 0.6682 0.9957; neighbours 6 O at 2.13–2.24 Å
Mn ×4 at 0.9986 0.6650 0.5246; neighbours 6 O at 2.06–2.39 Å
Mn ×4 at 0.9837 0.5003 0.9949; neighbours 4 O at 2.02–2.08 Å
Si ×4 at 0.0621 0.8276 0.6375; neighbours 4 O at 1.59–1.62 Å
Si ×4 at 0.0602 0.8279 0.8612; neighbours 4 O at 1.58–1.64 Å
Si ×4 at 0.9420 0.8311 0.1335; neighbours 4 O at 1.58–1.65 Å
Si ×4 at 0.9471 0.8302 0.3587; neighbours 4 O at 1.61–1.63 Å
Si ×4 at 0.2759 0.6157 0.1341; neighbours 4 O at 1.58–1.64 Å
Si ×4 at 0.2757 0.6129 0.3590; neighbours 4 O at 1.60–1.65 Å
Si ×4 at 0.2176 0.5570 0.8633; neighbours 4 O at 1.58–1.66 Å
Si ×4 at 0.2141 0.5531 0.6381; neighbours 4 O at 1.58–1.65 Å
Si ×4 at 0.7312 0.6146 0.8593; neighbours 4 O at 1.59–1.63 Å
Si ×4 at 0.7260 0.6142 0.6354; neighbours 4 O at 1.59–1.63 Å
Si ×4 at 0.7871 0.5582 0.3587; neighbours 4 O at 1.61 Å
Si ×4 at 0.7893 0.5583 0.1358; neighbours 4 O at 1.59–1.63 Å
O ×4 at 0.0799 0.8720 0.3874; neighbours 2 Si at 1.61–1.63 Å
O ×4 at 0.0751 0.8729 0.1054; neighbours 2 Si at 1.62 Å
O ×4 at 0.9187 0.8552 0.6056; neighbours 2 Si at 1.62 Å
O ×4 at 0.9162 0.8566 0.8925; neighbours 2 Si at 1.62–1.64 Å
O ×4 at 0.0605 0.8152 0.7494; neighbours 2 Si at 1.60 Å
O ×4 at 0.1000 0.7528 0.5829; neighbours 1 Si at 1.59 Å, 2 Mn at 2.03–2.06 Å
O ×4 at 0.0994 0.7544 0.9168; neighbours 1 Si at 1.58 Å, 2 Mn at 2.01–2.16 Å
O ×4 at 0.9385 0.8196 0.2460; neighbours 2 Si at 1.61 Å
O ×4 at 0.1746 0.6664 0.0802; neighbours 1 Si at 1.58 Å, 2 Mn at 2.06–2.16 Å
O ×4 at 0.1654 0.6611 0.4089; neighbours 1 Si at 1.60 Å, 1 Li at 1.97 Å, 2 Mn at 2.11–2.39 Å
O ×4 at 0.3285 0.6168 0.8938; neighbours 2 Si at 1.62 Å
O ×4 at 0.3310 0.6072 0.6013; neighbours 2 Si at 1.64–1.65 Å, 1 Li at 2.09 Å
O ×4 at 0.9125 0.7565 0.0776; neighbours 1 Si at 1.58 Å, 2 Mn at 2.04–2.16 Å
O ×4 at 0.9284 0.7502 0.4085; neighbours 1 Si at 1.61 Å, 1 Li at 1.95 Å, 2 Mn at 2.11–2.35 Å
O ×4 at 0.2560 0.6152 0.2469; neighbours 2 Si at 1.60 Å
O ×4 at 0.2052 0.5551 0.7502; neighbours 2 Si at 1.60 Å
O ×4 at 0.8161 0.6715 0.5803; neighbours 1 Si at 1.59 Å, 2 Mn at 2.04–2.06 Å
O ×4 at 0.8217 0.6719 0.9140; neighbours 1 Si at 1.59 Å, 2 Mn at 2.00–2.18 Å
O ×4 at 0.2729 0.5274 0.1017; neighbours 2 Si at 1.64 Å, 1 Li at 2.07 Å
O ×4 at 0.2788 0.5253 0.3956; neighbours 2 Si at 1.65 Å, 1 Li at 2.02 Å
O ×4 at 0.0823 0.5707 0.5854; neighbours 1 Si at 1.58 Å, 2 Mn at 2.07 Å
O ×4 at 0.0861 0.5727 0.9151; neighbours 1 Si at 1.58 Å, 2 Mn at 2.02–2.24 Å
O ×4 at 0.7411 0.6244 0.7472; neighbours 2 Si at 1.60 Å
O ×4 at 0.9138 0.5881 0.4134; neighbours 1 Si at 1.61 Å, 1 Li at 1.95 Å, 2 Mn at 2.08–2.27 Å
O ×4 at 0.9132 0.5825 0.0781; neighbours 1 Si at 1.59 Å, 2 Mn at 2.02–2.13 Å
O ×4 at 0.8149 0.5673 0.2478; neighbours 2 Si at 1.61 Å
O ×4 at 0.6606 0.6057 0.1099; neighbours 2 Si at 1.62 Å
O ×4 at 0.6568 0.6028 0.3862; neighbours 2 Si at 1.62 Å
O ×4 at 0.7679 0.5288 0.8876; neighbours 2 Si at 1.62 Å
O ×4 at 0.7606 0.5285 0.6084; neighbours 2 Si at 1.62 Å
Volume 655.8 Å³ per formula unit, formation energy -142.26 eV per formula unit